# Relaxed crystal structures (computed, ±3 kJ/mol per atom)

### EuSbO3
Space group Pm-3m (No. 221), 5 atoms in the conventional cell
Cell: a = 4.150 Å
Eu ×1 at 0.5000 0.5000 0.5000; neighbours 12 O at 2.93 Å
Sb ×1 at 0.0000 0.0000 0.0000; neighbours 6 O at 2.07 Å
O ×3 at 0.0000 0.0000 0.5000; neighbours 2 Sb at 2.07 Å, 4 Eu at 2.93 Å
Volume 71.5 Å³ per formula unit, formation energy -1041 kJ/mol
Same arrangement of atoms: BeLaO3, AgAlO3, KAuCl3, MgSiO3

### Eu4Sb2O
Space group I4/mmm (No. 139), 14 atoms in the conventional cell
Cell: a = 4.886 Å, c = 16.960 Å
Eu ×4 at 0.5000 0.0000 0.0000; neighbours 2 O at 2.44 Å, 4 Sb at 3.38 Å
Eu ×4 at 0.0000 0.0000 0.8314; neighbours 1 O at 2.86 Å, 5 Sb at 3.29–3.50 Å
Sb ×4 at 0.0000 0.0000 0.6375; neighbours 9 Eu at 3.29–3.50 Å
O ×2 at 0.5000 0.5000 0.5000; neighbours 6 Eu at 2.44–2.86 Å
Volume 202.5 Å³ per formula unit, formation energy -1220 kJ/mol
Same arrangement of atoms: Sm4Bi2O, CuLa2S4, Yb4As2O, Sr4Sb2O


# Relaxed crystal structure (±0.7 kcal/mol per atom)

### Eu3SbO7
Space group Cmcm (No. 63), 44 atoms in the conventional cell
Cell: a = 7.468 Å, b = 10.627 Å, c = 7.554 Å
Eu ×8; neighbours 7 O at 2.23–2.53 Å
Eu ×4; neighbours 8 O at 2.33–2.65 Å
Sb ×4; neighbours 6 O at 1.97–2.00 Å
O ×4; neighbours 4 Eu at 2.23–2.38 Å
O ×4; neighbours 2 Sb at 2.00 Å, 2 Eu at 2.53 Å
O ×16; neighbours 1 Sb at 1.97 Å, 3 Eu at 2.32–2.65 Å
O ×4; neighbours 4 Eu at 2.27–2.33 Å
Volume 149.9 Å³ per formula unit, formation energy -765 kcal/mol